Relaxed crystal structures (computed, ±1.2 kcal/mol per atom)

Ho2HgIn
Space group Fm-3m (No. 225), 16 atoms in the conventional cell
Cell: a = 7.352 Å
Ho ×8 at 0.2500 0.7500 0.2500
In ×4 at 0.0000 0.0000 0.5000
Hg ×4 at 0.5000 0.0000 0.5000
Volume 99.4 Å³ per formula unit, formation energy -57 kcal/mol

---

Mg14MoNi
Space group Pm (No. 6), 16 atoms in the conventional cell
Cell: a = 5.937 Å, b = 9.454 Å, c = 6.210 Å, β = 105.71 °
Mg ×1 at 0.8596 0.0000 0.5385
Mg ×1 at 0.8763 0.0000 0.0386
Mg ×1 at 0.2575 0.5000 0.5880
Mg ×1 at 0.3952 0.0000 0.6549
Mg ×1 at 0.3505 0.5000 0.1042
Mg ×1 at 0.4091 0.0000 0.1509
Mg ×2 at 0.6229 0.2817 0.9056
Mg ×2 at 0.6876 0.3182 0.4271
Mg ×2 at 0.0957 0.2499 0.8373
Mg ×2 at 0.1357 0.2387 0.3317
Ni ×1 at 0.8766 0.5000 0.7663
Mo ×1 at 0.8921 0.5000 0.1543
Volume 335.6 Å³ per formula unit, formation energy 37 kcal/mol

---

Dy11Y5O24
Space group P1 (No. 1), 40 atoms in the conventional cell
Cell: a = 8.680 Å, b = 8.946 Å, c = 8.946 Å, α = 79.21 °, β = 62.75 °, γ = 62.62 °
Dy ×1 at 0.5569 0.3040 0.7658
Dy ×1 at 0.5570 0.5540 0.0158
Dy ×1 at 0.0141 0.9783 0.4986
Dy ×1 at 0.0142 0.7282 0.2484
Dy ×1 at 0.5573 0.0538 0.5156
Dy ×1 at 0.0143 0.2284 0.7486
Dy ×1 at 0.7432 0.4840 0.4460
Dy ×1 at 0.7427 0.9841 0.9464
Dy ×1 at 0.7429 0.7339 0.6963
Dy ×1 at 0.7432 0.2342 0.1961
Dy ×1 at 0.5570 0.8040 0.2658
Y ×1 at 0.0126 0.4796 0.9985
Y ×1 at 0.2877 0.7515 0.7700
Y ×1 at 0.2879 0.2518 0.2698
Y ×1 at 0.2879 0.5017 0.5201
Y ×1 at 0.2880 0.0018 0.0197
O ×1 at 0.2690 0.2505 0.5354
O ×1 at 0.5895 0.5583 0.7368
O ×1 at 0.8957 0.7554 0.0606
O ×1 at 0.2686 0.5000 0.7859
O ×1 at 0.4022 0.6920 0.4940
O ×1 at 0.0301 0.9634 0.7516
O ×1 at 0.7109 0.2628 0.9420
O ×1 at 0.4025 0.9417 0.7437
O ×1 at 0.0306 0.4630 0.2505
O ×1 at 0.0302 0.7132 0.5016
O ×1 at 0.7108 0.0126 0.6916
O ×1 at 0.4041 0.1907 0.9938
O ×1 at 0.2688 0.0005 0.2854
O ×1 at 0.5896 0.8083 0.9869
O ×1 at 0.8963 0.2550 0.5603
O ×1 at 0.8958 0.5052 0.8103
O ×1 at 0.5896 0.0585 0.2372
O ×1 at 0.2688 0.7506 0.0353
O ×1 at 0.5897 0.3084 0.4868
O ×1 at 0.8961 0.0050 0.3104
O ×1 at 0.0307 0.2141 0.0015
O ×1 at 0.7101 0.5130 0.1919
O ×1 at 0.7109 0.7624 0.4417
O ×1 at 0.4021 0.4420 0.2439
Volume 548.2 Å³ per formula unit, formation energy -3570 kcal/mol

---

HoCoC
Space group P4_2/mmc (No. 131), 6 atoms in the conventional cell
Cell: a = 3.620 Å, c = 6.795 Å
Ho ×2 at 0.5000 0.5000 0.7500
Co ×2 at 0.0000 0.0000 0.0000
C ×2 at 0.0000 0.5000 0.5000
Volume 44.5 Å³ per formula unit, formation energy -26 kcal/mol

---

Li4Zr8V3P9O48
Space group P1 (No. 1), 72 atoms in the conventional cell
Cell: a = 8.935 Å, b = 8.958 Å, c = 12.582 Å, α = 90.49 °, β = 91.60 °, γ = 90.31 °
Li: neighbours 4 O at 1.95–2.02 Å
Zr: neighbours 6 O at 1.99–2.15 Å
V: neighbours 4 O at 1.67–1.73 Å
P: neighbours 4 O at 1.51–1.55 Å
O: neighbours 0 to 1 P at 1.51–1.55 Å, 1 Zr at 1.99–2.15 Å, 0 to 1 V at 1.67–1.73 Å, 0 to 1 Li at 1.95–2.02 Å
Volume 1006.7 Å³ per formula unit, formation energy -4953 kcal/mol

---

H3ClO5
Space group P1 (No. 1), 36 atoms in the conventional cell
Cell: a = 5.450 Å, b = 7.270 Å, c = 8.970 Å, α = 89.37 °, β = 88.82 °, γ = 89.15 °
H ×1 at 0.1474 0.0262 0.8347
H ×1 at 0.4036 0.1130 0.7757
H ×1 at 0.1430 0.2083 0.7271
H ×1 at 0.1569 0.2990 0.2290
H ×1 at 0.4214 0.3811 0.2748
H ×1 at 0.1734 0.4599 0.3546
H ×1 at 0.6700 0.7974 0.2705
H ×1 at 0.9321 0.8901 0.2257
H ×1 at 0.6827 0.9605 0.1445
H ×1 at 0.8493 0.7111 0.7703
H ×1 at 0.5921 0.6116 0.7290
H ×1 at 0.8489 0.5340 0.6604
Cl ×1 at 0.7530 0.3005 0.0782
Cl ×1 at 0.7282 0.2050 0.5816
Cl ×1 at 0.2580 0.6981 0.9206
Cl ×1 at 0.2536 0.7999 0.4207
O ×1 at 0.6997 0.4253 0.1998
O ×1 at 0.6955 0.0768 0.7051
O ×1 at 0.2992 0.5725 0.7980
O ×1 at 0.2109 0.9228 0.2955
O ×1 at 0.7571 0.3960 0.9397
O ×1 at 0.7635 0.1102 0.4455
O ×1 at 0.2083 0.6012 0.0553
O ×1 at 0.2433 0.8970 0.5568
O ×1 at 0.9880 0.2102 0.1037
O ×1 at 0.5236 0.3298 0.5771
O ×1 at 0.4637 0.8161 0.9319
O ×1 at 0.0683 0.6583 0.4220
O ×1 at 0.0421 0.8148 0.8835
O ×1 at 0.4913 0.7111 0.3994
O ×1 at 0.5674 0.1596 0.0789
O ×1 at 0.9491 0.3135 0.6110
O ×1 at 0.2323 0.1423 0.8078
O ×1 at 0.2547 0.3484 0.3120
O ×1 at 0.7706 0.8525 0.1878
O ×1 at 0.7579 0.6464 0.6919
Volume 88.8 Å³ per formula unit, formation energy -107 kcal/mol

---

Mg14LaGa
Space group Amm2 (No. 38), 32 atoms in the conventional cell
Cell: a = 10.305 Å, b = 6.318 Å, c = 11.530 Å
La ×2 at 0.5000 0.5000 0.6816
Mg ×2 at 0.0000 0.5000 0.6676
Mg ×2 at 0.0000 0.0000 0.6691
Mg ×4 at 0.5000 0.7561 0.4327
Mg ×4 at 0.0000 0.7432 0.4165
Mg ×8 at 0.2444 0.7498 0.5791
Mg ×4 at 0.2390 0.0000 0.3358
Mg ×4 at 0.2717 0.5000 0.3217
Ga ×2 at 0.5000 0.0000 0.6520
Volume 375.3 Å³ per formula unit, formation energy -12 kcal/mol

---

Li2CuV3O8
Space group P1 (No. 1), 14 atoms in the conventional cell
Cell: a = 5.724 Å, b = 5.786 Å, c = 5.803 Å, α = 119.62 °, β = 90.96 °, γ = 116.54 °
Li ×1 at 0.3847 0.2157 0.1084
Li ×1 at 0.6135 0.7767 0.8759
V ×1 at 0.0333 0.4825 0.0230
V ×1 at 0.9808 0.5273 0.5423
V ×1 at 0.9883 0.9963 0.4715
Cu ×1 at 0.4975 0.0067 0.5094
O ×1 at 0.7935 0.5368 0.2608
O ×1 at 0.2110 0.4601 0.2366
O ×1 at 0.2269 0.9453 0.2431
O ×1 at 0.2188 0.9641 0.7033
O ×1 at 0.7747 0.0431 0.2915
O ×1 at 0.7746 0.0449 0.7440
O ×1 at 0.7898 0.5352 0.7586
O ×1 at 0.2125 0.4654 0.7315
Volume 142.3 Å³ per formula unit, formation energy -721 kcal/mol